## Crystal structures of Ca2Fe3O8 (calculated, machine-learned potential, ±8 kJ/mol)

a) C2, 150.2 Å³ per formula unit, relative energy 2.0 kJ/mol
   Ca: 6 O at 2.26–2.43 Å
   Fe: 6 O at 1.81–2.16 Å
   O: 2 to 3 Fe at 1.81–2.16 Å, 1 to 2 Ca at 2.26–2.43 Å

b) Cmc2_1, 157.3 Å³ per formula unit, relative energy 154.8 kJ/mol
   Ca: 5 to 6 O at 2.14–2.87 Å
   Fe: 6 O at 1.78–2.22 Å
   O: 2 to 3 Fe at 1.78–2.22 Å, 0 to 2 Ca at 2.14–2.87 Å

c) P-1, 150.6 Å³ per formula unit, relative energy 0.0 kJ/mol
   Ca: 7 O at 2.28–3.14 Å
   Fe: 6 O at 1.80–2.43 Å
   O: 2 to 3 Fe at 1.80–2.43 Å, 1 to 2 Ca at 2.28–3.14 Å

---

## Crystal structures of Ca2Fe2O5 (±1.4 kcal/mol)

A) Pnma, 110.5 Å³ per formula unit, energy above the lowest 0.0 kcal/mol
   Ca: 8 O at 2.31–3.04 Å
   Fe: 4 to 6 O at 1.84–2.11 Å
   O: 2 Fe at 1.84–2.11 Å, 2 to 4 Ca at 2.31–3.04 Å
B) Pbam, 105.9 Å³ per formula unit, energy above the lowest 9.1 kcal/mol
   Ca: 8 O at 2.34–2.71 Å
   Fe: 5 O at 1.88–1.99 Å
   O: 2 Fe at 1.88–1.99 Å, 2 to 4 Ca at 2.34–2.71 Å
C) Ima2, 110.5 Å³ per formula unit, energy above the lowest 0.2 kcal/mol
   Ca: 8 O at 2.31–2.99 Å
   Fe: 4 to 6 O at 1.84–2.11 Å
   O: 2 Fe at 1.84–2.11 Å, 2 to 4 Ca at 2.31–2.99 Å
D) Pmn2_1, 114.5 Å³ per formula unit, energy above the lowest 31.9 kcal/mol
   Ca: 7 to 8 O at 2.26–3.11 Å
   Fe: 5 O at 1.86–2.02 Å
   O: 2 Fe at 1.86–2.02 Å, 3 Ca at 2.26–3.11 Å
E) Fmmm, 111.3 Å³ per formula unit, energy above the lowest 3.3 kcal/mol
   Ca: 7 O at 2.27–2.55 Å
   Fe: 4 to 6 O at 1.83–2.10 Å
   O: 2 Fe at 1.83–2.10 Å, 2 to 4 Ca at 2.27–2.55 Å
F) P1, 113.3 Å³ per formula unit, energy above the lowest 26.5 kcal/mol
   Ca: 6 to 7 O at 2.24–2.99 Å
   Fe: 5 O at 1.82–2.23 Å
   O: 1 to 3 Fe at 1.82–2.23 Å, 2 to 4 Ca at 2.24–2.99 Å

---

## Crystal structures of Na4CaFe4P6O24 (±7 meV/atom)

a) C2, 583.2 Å³ per formula unit, relative energy 555 meV/atom; a = 13.099 Å, b = 14.573 Å, c = 7.122 Å, β = 120.9 °
   Na: 4 to 6 O at 2.25–2.48 Å
   Ca: 6 O at 2.26–2.36 Å
   Fe: 4 O at 1.71–2.29 Å
   P: 3 to 4 O at 1.48–1.76 Å, 0 to 1 P at 2.46 Å
   O: 0 to 2 P at 1.48–1.76 Å, 0 to 1 Fe at 1.71–2.29 Å, 0 to 3 Na at 2.25–2.48 Å, 0 to 1 Ca at 2.26–2.36 Å, 0 to 1 O at 1.33 Å

b) C2, 441.6 Å³ per formula unit, relative energy 0 meV/atom; a = 12.169 Å, b = 12.446 Å, c = 6.376 Å, β = 113.9 °
   Na: 6 to 8 O at 2.23–2.96 Å
   Ca: 8 O at 2.31–2.92 Å
   Fe: 6 O at 1.93–2.16 Å
   P: 4 O at 1.49–1.57 Å
   O: 1 P at 1.49–1.57 Å, 0 to 2 Fe at 1.93–2.16 Å, 0 to 1 Ca at 2.31–2.92 Å, 0 to 3 Na at 2.23–2.96 Å

---

## Relaxed crystal structure (±0.05 eV/atom)

### Na4Ca7MnH4Si12O36
Space group P1 (No. 1), 64 atoms in the conventional cell
Cell: a = 7.007 Å, b = 7.900 Å, c = 13.940 Å, α = 94.99 °, β = 90.89 °, γ = 102.50 °
Na: neighbours 7 to 8 O at 2.28–2.98 Å
Ca: neighbours 6 O at 2.28–2.44 Å
Mn: neighbours 6 O at 2.17–2.41 Å
Si: neighbours 4 O at 1.59–1.68 Å
H: neighbours 1 O at 1.02 Å
O: neighbours 1 to 2 Si at 1.59–1.68 Å, 0 to 1 Mn at 2.17–2.41 Å, 0 to 3 Ca at 2.28–2.44 Å, 0 to 2 Na at 2.28–2.98 Å, 0 to 1 H at 1.02 Å
Volume 750.0 Å³ per formula unit, formation energy −3.017 eV/atom

---

## Relaxed crystal structure (±0.05 eV per atom)

Ca5HP3O13
Space group P6_3 (No. 173), 44 atoms in the conventional cell
Cell: a = 9.394 Å, c = 6.841 Å
Ca ×6 at 0.2485 0.9955 0.2508; neighbours 7 O at 2.33–2.72 Å
Ca ×2 at 0.3333 0.6667 0.0016; neighbours 9 O at 2.41–2.74 Å
Ca ×2 at 0.3333 0.6667 0.4990; neighbours 9 O at 2.38–2.84 Å
P ×6 at 0.0312 0.3993 0.7520; neighbours 4 O at 1.53 Å
H ×2 at 0.0000 0.0000 0.4297; neighbours 1 O at 0.97 Å
O ×6 at 0.2593 0.9101 0.9348; neighbours 1 P at 1.53 Å, 3 Ca at 2.33–2.74 Å
O ×6 at 0.2542 0.9165 0.5732; neighbours 1 P at 1.54 Å, 3 Ca at 2.34–2.84 Å
O ×6 at 0.1553 0.6704 0.2537; neighbours 1 P at 1.53 Å, 3 Ca at 2.38–2.72 Å
O ×6 at 0.1240 0.5888 0.7461; neighbours 1 P at 1.54 Å, 3 Ca at 2.34–2.45 Å
O ×2 at 0.0000 0.0000 0.2885; neighbours 1 H at 0.97 Å, 3 Ca at 2.37 Å
Volume 261.4 Å³ per formula unit, formation energy -69.83 eV per formula unit
Same arrangement of atoms: Sr5V3HO13, Ba5V3HO13, Ca5HAs3O13, Pb5V3HO13

---

## Relaxed crystal structures (±1.2 kcal/mol per atom)

Ca2FeH8P2O12
Space group P-1 (No. 2), 25 atoms in the conventional cell
Cell: a = 5.867 Å, b = 6.407 Å, c = 6.804 Å, α = 70.55 °, β = 78.23 °, γ = 75.54 °
Ca ×2; neighbours 8 O at 2.30–3.07 Å
Fe ×1; neighbours 6 O at 2.02–2.21 Å
P ×2; neighbours 4 O at 1.52–1.56 Å
H ×2; neighbours 1 O at 1.00 Å
H ×2; neighbours 1 O at 1.00 Å
H ×2; neighbours 1 O at 0.99 Å
H ×2; neighbours 1 O at 0.98 Å
O ×2; neighbours 2 H at 1.00 Å, 1 Fe at 2.21 Å, 1 Ca at 2.46 Å
O ×2; neighbours 2 H at 0.98 Å, 1 Fe at 2.21 Å, 1 Ca at 2.57 Å
O ×2; neighbours 1 P at 1.52 Å, 1 Ca at 2.30 Å
O ×2; neighbours 1 P at 1.56 Å, 1 Fe at 2.02 Å, 2 Ca at 2.43–3.07 Å
O ×2; neighbours 1 P at 1.54 Å, 1 Ca at 2.45 Å
O ×2; neighbours 1 P at 1.54 Å, 2 Ca at 2.36–2.46 Å
Volume 231.5 Å³ per formula unit, formation energy -1187 kcal/mol

FeH3CPO7
Space group P-1 (No. 2), 26 atoms in the conventional cell
Cell: a = 5.004 Å, b = 7.578 Å, c = 7.605 Å, α = 96.77 °, β = 100.87 °, γ = 107.22 °
Fe ×2; neighbours 6 O at 1.89–2.08 Å
P ×2; neighbours 4 O at 1.51–1.56 Å
H ×2; neighbours 1 O at 0.98 Å
H ×2; neighbours 1 O at 0.97 Å
H ×2; neighbours 1 O at 0.98 Å
C ×2; neighbours 2 O at 1.24 Å, 1 C at 1.53 Å
O ×2; neighbours 1 P at 1.51 Å, 1 Fe at 1.89 Å
O ×2; neighbours 2 H at 0.97 Å, 1 Fe at 2.06 Å
O ×2; neighbours 1 C at 1.26 Å, 1 Fe at 2.08 Å
O ×2; neighbours 1 H at 0.98 Å, 1 P at 1.56 Å
O ×2; neighbours 1 P at 1.52 Å, 1 Fe at 1.96 Å
O ×2; neighbours 1 C at 1.24 Å, 1 Fe at 2.08 Å
O ×2; neighbours 1 P at 1.53 Å, 1 Fe at 1.98 Å
Volume 132.9 Å³ per formula unit, formation energy -495 kcal/mol

La3NBr6
Space group Pbca (No. 61), 80 atoms in the conventional cell
Cell: a = 11.153 Å, b = 11.739 Å, c = 17.098 Å
La ×8; neighbours 2 N at 2.42–2.46 Å, 6 Br at 2.96–3.32 Å
La ×8; neighbours 1 N at 2.36 Å, 7 Br at 2.99–3.52 Å
La ×8; neighbours 1 N at 2.29 Å, 8 Br at 2.97–3.99 Å
Br ×8; neighbours 4 La at 3.07–3.32 Å
Br ×8; neighbours 3 La at 3.06–3.15 Å
Br ×8; neighbours 4 La at 3.09–3.99 Å
Br ×8; neighbours 4 La at 3.06–3.28 Å
Br ×8; neighbours 3 La at 2.97–3.52 Å
Br ×8; neighbours 3 La at 2.96–3.22 Å
N ×8; neighbours 4 La at 2.29–2.46 Å
Volume 279.8 Å³ per formula unit, formation energy -510 kcal/mol